# Crystal structure (computed, ±0.7 kcal/mol per atom)

BaY2Si3O10
Space group P2_1/m (No. 11), 32 atoms in the conventional cell
Cell: a = 5.390 Å, b = 12.126 Å, c = 6.832 Å, β = 106.34 °
Ba ×2 at 0.2600 0.7500 0.5176
Y ×4 at 0.6585 0.5989 0.1840
Si ×4 at 0.1960 0.0616 0.2874
Si ×2 at 0.9171 0.2500 0.0124
O ×4 at 0.3975 0.4489 0.1485
O ×4 at 0.9509 0.1425 0.1623
O ×4 at 0.3370 0.3764 0.4971
O ×4 at 0.9312 0.0552 0.6892
O ×2 at 0.1274 0.2500 0.8856
O ×2 at 0.6239 0.2500 0.8661
Volume 214.3 Å³ per formula unit, formation energy -1323 kcal/mol